Relaxed crystal structures (computed, from a machine-learned potential, ±0.05 eV/atom)

LiTiO2
Space group P4/mmm (No. 123), 4 atoms in the conventional cell
Cell: a = 2.947 Å, c = 3.939 Å
Li ×1 at 0.0000 0.0000 0.5000
Ti ×1 at 0.5000 0.5000 0.0000
O ×1 at 0.0000 0.0000 0.0000
O ×1 at 0.5000 0.5000 0.5000
Volume 34.2 Å³ per formula unit, formation energy -2.856 eV/atom

HgO
Space group Pnma (No. 62), 8 atoms in the conventional cell
Cell: a = 6.570 Å, b = 5.501 Å, c = 3.534 Å
Hg ×4 at 0.6153 0.7500 0.2459
O ×4 at 0.8632 0.7500 0.5871
Volume 31.9 Å³ per formula unit, formation energy -0.465 eV/atom

H3SbOF6
Space group I2_13 (No. 199), 88 atoms in the conventional cell
Cell: a = 9.997 Å
Sb ×8 at 0.5006 0.5006 0.5006
H ×24 at 0.1968 0.2959 0.3237
O ×8 at 0.2556 0.2556 0.2556
F ×24 at 0.6006 0.6432 0.4353
F ×24 at 0.3917 0.3544 0.5543
Volume 124.9 Å³ per formula unit, formation energy -1.987 eV/atom

MnPt3O6
Space group Cmmm (No. 65), 20 atoms in the conventional cell
Cell: a = 7.126 Å, b = 9.997 Å, c = 3.152 Å
Mn ×2 at 0.0000 0.0000 0.5000
Pt ×2 at 0.0000 0.5000 0.5000
Pt ×4 at 0.7500 0.7500 0.0000
O ×8 at 0.7106 0.1280 0.5000
O ×4 at 0.0000 0.8452 0.0000
Volume 112.3 Å³ per formula unit, formation energy -0.929 eV/atom

Si3H
Space group P-3m1 (No. 164), 8 atoms in the conventional cell
Cell: a = 3.827 Å, c = 11.191 Å
Si ×2 at 0.3333 0.6667 0.5356
Si ×2 at 0.3333 0.6667 0.7464
Si ×2 at 0.6667 0.3333 0.8145
H ×2 at 0.6667 0.3333 0.9475
Volume 71.0 Å³ per formula unit, formation energy 0.047 eV/atom

Cs2TlCuCl6
Space group Fm-3m (No. 225), 40 atoms in the conventional cell
Cell: a = 10.185 Å
Cs ×8 at 0.2500 0.7500 0.7500
Tl ×4 at 0.0000 0.5000 0.0000
Cu ×4 at 0.0000 0.0000 0.0000
Cl ×24 at 0.2547 0.0000 0.5000
Volume 264.1 Å³ per formula unit, formation energy -1.476 eV/atom

Cu2La3NdO8
Space group Cm (No. 8), 28 atoms in the conventional cell
Cell: a = 12.934 Å, b = 5.290 Å, c = 5.447 Å, β = 90.22 °
La ×2 at 0.8608 0.0000 0.4906
La ×2 at 0.8611 0.5000 0.0105
La ×2 at 0.6385 0.0000 0.9902
Nd ×2 at 0.6370 0.5000 0.5167
Cu ×2 at 0.5024 0.0000 0.5016
Cu ×2 at 0.5007 0.5000 0.0022
O ×4 at 0.9896 0.2496 0.7507
O ×4 at 0.5129 0.7478 0.2542
O ×2 at 0.8105 0.5000 0.4452
O ×2 at 0.6830 0.0000 0.5499
O ×2 at 0.6841 0.5000 0.9345
O ×2 at 0.8167 0.0000 0.0488
Volume 186.3 Å³ per formula unit, formation energy -2.892 eV/atom

MgMoW3Se6S2
Space group Cm (No. 8), 26 atoms in the conventional cell
Cell: a = 5.622 Å, b = 3.246 Å, c = 38.918 Å, β = 92.72 °
Mg ×2 at 0.6285 0.5000 0.3801
Mo ×2 at 0.2565 0.5000 0.2640
W ×2 at 0.5383 0.5000 0.0967
W ×2 at 0.5007 0.0000 0.4901
W ×2 at 0.7223 0.5000 0.6522
Se ×2 at 0.6040 0.5000 0.3073
Se ×2 at 0.5699 0.0000 0.6954
Se ×2 at 0.1908 0.5000 0.0534
Se ×2 at 0.2192 0.5000 0.1400
Se ×2 at 0.5757 0.5000 0.2208
Se ×2 at 0.5414 0.0000 0.6089
S ×2 at 0.6543 0.5000 0.4505
S ×2 at 0.6804 0.5000 0.5296
Volume 354.7 Å³ per formula unit, formation energy -0.638 eV/atom

* * *

Relaxed crystal structures (±1.2 kcal/mol per atom)

### MgCoGe2O6
Space group C2/c (No. 15), 40 atoms in the conventional cell
Cell: a = 9.595 Å, b = 8.918 Å, c = 5.148 Å, β = 100.42 °
Mg ×4 at 0.5000 0.7683 0.7500; neighbours 6 O at 2.01–2.20 Å
Co ×4 at 0.5000 0.4077 0.7500; neighbours 6 O at 2.05–2.14 Å
Ge ×8 at 0.6985 0.0942 0.7901; neighbours 4 O at 1.70–1.80 Å
O ×8 at 0.6387 0.9304 0.5985; neighbours 2 Ge at 1.80 Å, 1 Mg at 2.20 Å
O ×8 at 0.6169 0.7579 0.1162; neighbours 1 Ge at 1.70 Å, 1 Mg at 2.01 Å, 1 Co at 2.05 Å
O ×8 at 0.8822 0.0923 0.8649; neighbours 1 Ge at 1.73 Å, 1 Mg at 2.08 Å, 2 Co at 2.10–2.14 Å
Volume 108.3 Å³ per formula unit, formation energy -490 kcal/mol

---

### KCo4P3O12
Space group Pnnm (No. 58), 80 atoms in the conventional cell
Cell: a = 9.577 Å, b = 16.419 Å, c = 6.135 Å
K ×4 at 0.1987 0.9645 0.0000; neighbours 8 O at 2.74–3.12 Å
Co ×4 at 0.4826 0.3592 0.0000; neighbours 6 O at 1.96–2.28 Å
Co ×8 at 0.7507 0.2972 0.2514; neighbours 6 O at 2.03–2.38 Å
Co ×4 at 0.4605 0.9090 0.5000; neighbours 5 O at 1.96–2.16 Å
P ×4 at 0.0434 0.7797 0.0000; neighbours 4 O at 1.53–1.57 Å
P ×4 at 0.5447 0.1657 0.0000; neighbours 4 O at 1.51–1.59 Å
P ×4 at 0.2920 0.5371 0.0000; neighbours 4 O at 1.50–1.55 Å
O ×4 at 0.8836 0.7742 0.0000; neighbours 1 P at 1.53 Å, 2 Co at 2.03 Å
O ×4 at 0.6160 0.8240 0.0000; neighbours 1 P at 1.55 Å, 2 Co at 2.04 Å
O ×8 at 0.5933 0.1213 0.2021; neighbours 1 P at 1.51 Å, 1 Co at 1.96 Å, 1 K at 2.74 Å
O ×4 at 0.6397 0.5452 0.0000; neighbours 1 P at 1.50 Å, 1 Co at 1.96 Å, 2 K at 3.12 Å
O ×4 at 0.6332 0.9776 0.5000; neighbours 1 P at 1.54 Å, 2 Co at 2.00–2.07 Å
O ×4 at 0.1131 0.2462 0.5000; neighbours 1 P at 1.59 Å, 3 Co at 2.13–2.15 Å
O ×4 at 0.8939 0.3088 0.0000; neighbours 1 P at 1.57 Å, 3 Co at 2.07–2.16 Å
O ×8 at 0.6625 0.4110 0.8007; neighbours 1 P at 1.55 Å, 2 Co at 2.08–2.28 Å, 1 K at 2.78 Å
O ×8 at 0.3986 0.3183 0.7073; neighbours 1 P at 1.53 Å, 2 Co at 2.08–2.38 Å, 1 K at 2.87 Å
Volume 241.2 Å³ per formula unit, formation energy -987 kcal/mol

---

### TbAl
Space group Pm-3m (No. 221), 2 atoms in the conventional cell
Cell: a = 3.579 Å
Tb ×1 at 0.5000 0.5000 0.5000; neighbours 8 Al at 3.10 Å, 6 Tb at 3.58 Å
Al ×1 at 0.0000 0.0000 0.0000; neighbours 8 Tb at 3.10 Å
Volume 45.8 Å³ per formula unit, formation energy -21 kcal/mol
Same arrangement of atoms: LiBe, NdAu, BePd, AuZn